## Relaxed crystal structure (computed, machine-learned potential, ±0.03 eV per atom)

Ca2GeO4
Space group I4/mmm (No. 139), 14 atoms in the conventional cell
Cell: a = 3.710 Å, c = 11.699 Å
Ca ×4 at 0.5000 0.5000 0.1457; neighbours 9 O at 2.26–2.63 Å
Ge ×2 at 0.5000 0.5000 0.5000; neighbours 6 O at 1.85–1.88 Å
O ×4 at 0.5000 0.5000 0.3390; neighbours 1 Ge at 1.88 Å, 5 Ca at 2.26–2.63 Å
O ×4 at 0.0000 0.5000 0.5000; neighbours 2 Ge at 1.85 Å, 4 Ca at 2.52 Å
Volume 80.5 Å³ per formula unit, formation energy -19.77 eV per formula unit
Same arrangement of atoms: Rb2NpO4, Ba2SnO4, Rb2PuO4, K2MnF4